Relaxed crystal structures (computed, from a machine-learned potential, ±0.03 eV/atom)

CaB2O4
Space group Pna2_1 (No. 33), 84 atoms in the conventional cell
Cell: a = 11.325 Å, b = 6.352 Å, c = 11.268 Å
Ca ×4 at 0.0730 0.9503 0.0008; neighbours 8 O at 2.25–2.89 Å
Ca ×4 at 0.7528 0.6131 0.2797; neighbours 10 O at 2.30–3.06 Å
Ca ×4 at 0.0320 0.3391 0.2348; neighbours 8 O at 2.30–2.65 Å
B ×4 at 0.3602 0.2473 0.0389; neighbours 4 O at 1.44–1.55 Å
B ×4 at 0.2869 0.3794 0.2402; neighbours 4 O at 1.45–1.50 Å
B ×4 at 0.7495 0.4194 0.5512; neighbours 4 O at 1.44–1.52 Å
B ×4 at 0.4751 0.6229 0.2476; neighbours 3 O at 1.34–1.43 Å
B ×4 at 0.9656 0.5179 0.4795; neighbours 3 O at 1.35–1.37 Å
B ×4 at 0.3225 0.8991 0.9442; neighbours 4 O at 1.44–1.54 Å
O ×4 at 0.9545 0.6708 0.2568; neighbours 1 B at 1.34 Å, 2 Ca at 2.30–2.33 Å
O ×4 at 0.9279 0.0292 0.7001; neighbours 1 B at 1.36 Å, 3 Ca at 2.25–2.42 Å
O ×4 at 0.2125 0.2948 0.3334; neighbours 2 B at 1.45–1.47 Å, 2 Ca at 2.34–2.70 Å
O ×4 at 0.8555 0.0309 0.0121; neighbours 2 B at 1.44 Å, 2 Ca at 2.52–2.94 Å
O ×4 at 0.8928 0.0230 0.2986; neighbours 2 B at 1.43–1.50 Å, 3 Ca at 2.32–3.06 Å
O ×4 at 0.2006 0.6248 0.4481; neighbours 2 B at 1.46 Å, 2 Ca at 2.59–2.85 Å
O ×4 at 0.7167 0.9697 0.1730; neighbours 2 B at 1.46 Å, 2 Ca at 2.52–2.60 Å
O ×4 at 0.2652 0.8058 0.0454; neighbours 2 B at 1.44 Å, 2 Ca at 2.42–2.69 Å
O ×4 at 0.4941 0.1995 0.0303; neighbours 2 B at 1.37–1.55 Å, 2 Ca at 2.36–2.42 Å
O ×4 at 0.1511 0.5219 0.9668; neighbours 2 B at 1.35–1.52 Å, 2 Ca at 2.52–2.89 Å
O ×4 at 0.6739 0.7960 0.6632; neighbours 2 B at 1.48 Å, 2 Ca at 2.48–2.54 Å
O ×4 at 0.0433 0.3625 0.4469; neighbours 2 B at 1.37–1.54 Å, 2 Ca at 2.40–2.46 Å
Volume 67.5 Å³ per formula unit, formation energy -3.051 eV/atom

Ca2B2O5
Space group P2_1/c (No. 14), 36 atoms in the conventional cell
Cell: a = 7.172 Å, b = 5.162 Å, c = 11.477 Å, β = 93.10 °
Ca ×4 at 0.1186 0.0637 0.8672; neighbours 7 O at 2.29–3.13 Å
Ca ×4 at 0.6244 0.1009 0.8349; neighbours 7 O at 2.28–2.62 Å
B ×4 at 0.8367 0.9379 0.4113; neighbours 3 O at 1.36–1.43 Å
B ×4 at 0.6547 0.0764 0.5959; neighbours 3 O at 1.35–1.41 Å
O ×4 at 0.7273 0.4063 0.9844; neighbours 2 B at 1.41–1.43 Å, 2 Ca at 2.42–3.13 Å
O ×4 at 0.8566 0.6791 0.4291; neighbours 1 B at 1.36 Å, 3 Ca at 2.40–2.42 Å
O ×4 at 0.9082 0.0816 0.3253; neighbours 1 B at 1.36 Å, 3 Ca at 2.33–2.62 Å
O ×4 at 0.3922 0.6937 0.3573; neighbours 1 B at 1.35 Å, 3 Ca at 2.28–2.45 Å
O ×4 at 0.6458 0.6462 0.1569; neighbours 1 B at 1.35 Å, 3 Ca at 2.29–2.42 Å
Volume 106.1 Å³ per formula unit, formation energy -3.174 eV/atom

CaB4O7
Space group P2_1/c (No. 14), 96 atoms in the conventional cell
Cell: a = 7.779 Å, b = 9.851 Å, c = 14.344 Å, β = 121.56 °
Ca ×4 at 0.4845 0.1178 0.1533; neighbours 8 O at 2.34–2.86 Å
Ca ×4 at 0.8613 0.9190 0.5647; neighbours 8 O at 2.25–3.11 Å
B ×4 at 0.2249 0.6723 0.6326; neighbours 3 O at 1.36 Å
B ×4 at 0.4171 0.5692 0.8196; neighbours 4 O at 1.42–1.53 Å
B ×4 at 0.3747 0.7098 0.9504; neighbours 3 O at 1.35–1.40 Å
B ×4 at 0.2098 0.9148 0.9657; neighbours 4 O at 1.42–1.53 Å
B ×4 at 0.1975 0.3924 0.3468; neighbours 3 O at 1.34–1.39 Å
B ×4 at 0.2765 0.1082 0.6983; neighbours 4 O at 1.44–1.51 Å
B ×4 at 0.2740 0.3207 0.7907; neighbours 3 O at 1.36–1.40 Å
B ×4 at 0.0640 0.7074 0.9589; neighbours 4 O at 1.42–1.52 Å
O ×4 at 0.8106 0.5549 0.5693; neighbours 2 B at 1.34–1.45 Å, 1 Ca at 2.86 Å
O ×4 at 0.7177 0.4234 0.4152; neighbours 2 B at 1.37–1.50 Å, 1 Ca at 2.34 Å
O ×4 at 0.1122 0.7191 0.0731; neighbours 2 B at 1.36–1.48 Å, 1 Ca at 2.33 Å
O ×4 at 0.4281 0.0247 0.6980; neighbours 2 B at 1.42–1.44 Å, 1 Ca at 2.34 Å
O ×4 at 0.8188 0.7480 0.6636; neighbours 2 B at 1.39 Å, 1 Ca at 2.33 Å
O ×4 at 0.2821 0.6703 0.7401; neighbours 2 B at 1.36–1.46 Å, 1 Ca at 2.66 Å
O ×4 at 0.9685 0.3357 0.5924; neighbours 2 B at 1.42 Å
O ×4 at 0.3785 0.6519 0.4573; neighbours 2 B at 1.36–1.53 Å, 1 Ca at 2.35 Å
O ×4 at 0.4899 0.1481 0.5729; neighbours 2 B at 1.40–1.53 Å, 2 Ca at 2.48–2.59 Å
O ×4 at 0.2307 0.0370 0.7757; neighbours 2 B at 1.37–1.51 Å, 2 Ca at 2.43–3.11 Å
O ×4 at 0.3010 0.0473 0.3220; neighbours 2 B at 1.36–1.47 Å, 1 Ca at 2.55 Å
O ×4 at 0.0999 0.3902 0.0894; neighbours 2 B at 1.44 Å, 2 Ca at 2.40–2.53 Å
O ×4 at 0.6519 0.7494 0.2627; neighbours 2 B at 1.36–1.50 Å, 1 Ca at 2.37 Å
O ×4 at 0.7589 0.3631 0.0375; neighbours 2 B at 1.35–1.52 Å, 1 Ca at 2.25 Å
Volume 117.1 Å³ per formula unit, formation energy -2.936 eV/atom

Ca2B2O5
Space group P2_12_12_1 (No. 19), 36 atoms in the conventional cell
Cell: a = 3.539 Å, b = 6.326 Å, c = 19.180 Å
Ca ×4 at 0.2041 0.1992 0.2894; neighbours 6 O at 2.31–2.40 Å
Ca ×4 at 0.7020 0.4433 0.4383; neighbours 7 O at 2.30–2.60 Å
B ×4 at 0.3146 0.7163 0.3437; neighbours 3 O at 1.36–1.42 Å
B ×4 at 0.3562 0.5018 0.0826; neighbours 3 O at 1.35–1.41 Å
O ×4 at 0.7007 0.0578 0.4847; neighbours 1 B at 1.35 Å, 3 Ca at 2.30–2.60 Å
O ×4 at 0.7064 0.1407 0.3649; neighbours 1 B at 1.36 Å, 3 Ca at 2.31–2.38 Å
O ×4 at 0.1865 0.5157 0.3524; neighbours 1 B at 1.36 Å, 3 Ca at 2.34–2.50 Å
O ×4 at 0.4979 0.7980 0.4039; neighbours 2 B at 1.41 Å, 1 Ca at 2.45 Å
O ×4 at 0.2909 0.8256 0.2829; neighbours 1 B at 1.36 Å, 3 Ca at 2.37–2.40 Å
Volume 107.4 Å³ per formula unit, formation energy -3.179 eV/atom